Relaxed crystal structures (calculated, ±1.2 kcal/mol per atom)

### Li4Ba3Bi4
Space group Immm (No. 71), 22 atoms in the conventional cell
Cell: a = 5.027 Å, b = 7.775 Å, c = 16.512 Å
Ba ×4 at 0.5000 0.5000 0.1305; neighbours 6 Li at 3.54 Å, 8 Bi at 3.59–4.12 Å, 5 Ba at 4.31–5.03 Å
Ba ×2 at 0.5000 0.0000 0.0000; neighbours 6 Bi at 3.45–3.53 Å, 8 Li at 4.11 Å, 6 Ba at 4.44–5.03 Å
Li ×8 at 0.0000 0.8083 0.1750; neighbours 1 Li at 2.98 Å, 4 Bi at 2.99–3.02 Å, 5 Ba at 3.54–4.11 Å
Bi ×4 at 0.0000 0.5000 0.2861; neighbours 6 Li at 2.99–3.02 Å, 5 Ba at 3.53–4.12 Å
Bi ×4 at 0.0000 0.6952 0.0000; neighbours 2 Li at 3.02 Å, 1 Bi at 3.04 Å, 6 Ba at 3.45–3.64 Å
Volume 322.6 Å³ per formula unit, formation energy -241 kcal/mol

### K2PbO2
Space group P-1 (No. 2), 20 atoms in the conventional cell
Cell: a = 7.262 Å, b = 7.437 Å, c = 9.863 Å, α = 85.12 °, β = 70.00 °, γ = 61.17 °
K ×2 at 0.2377 0.2687 0.4922; neighbours 3 O at 2.64–2.67 Å
K ×2 at 0.0762 0.9311 0.1768; neighbours 4 O at 2.65–2.81 Å
K ×2 at 0.9329 0.5478 0.8308; neighbours 5 O at 2.67–2.76 Å
K ×2 at 0.6053 0.4313 0.1371; neighbours 5 O at 2.65–2.82 Å
Pb ×2 at 0.5989 0.9421 0.1345; neighbours 3 O at 2.09–2.25 Å
Pb ×2 at 0.2972 0.7184 0.4761; neighbours 3 O at 2.11–2.22 Å
O ×2 at 0.4982 0.7992 0.0075; neighbours 2 Pb at 2.20–2.25 Å, 4 K at 2.65–2.82 Å
O ×2 at 0.8107 0.3982 0.6506; neighbours 1 Pb at 2.11 Å, 5 K at 2.65–2.81 Å
O ×2 at 0.9421 0.7832 0.0159; neighbours 1 Pb at 2.09 Å, 5 K at 2.66–2.75 Å
O ×2 at 0.6633 0.5194 0.3695; neighbours 2 Pb at 2.21 Å, 3 K at 2.64–2.75 Å
Volume 109.1 Å³ per formula unit, formation energy -162 kcal/mol

### Sr2CaV2Si4O14
Space group P1 (No. 1), 23 atoms in the conventional cell
Cell: a = 5.490 Å, b = 7.679 Å, c = 7.893 Å, α = 74.05 °, β = 70.76 °, γ = 89.98 °
Sr ×1 at 0.8702 0.6940 0.3186; neighbours 9 O at 2.40–3.35 Å
Sr ×1 at 0.1571 0.3153 0.6363; neighbours 9 O at 2.33–2.89 Å
Ca ×1 at 0.1931 0.8908 0.5786; neighbours 7 O at 2.16–2.96 Å
V ×1 at 0.9867 0.5525 0.9032; neighbours 5 O at 1.66–2.22 Å
V ×1 at 0.8896 0.1922 0.2917; neighbours 6 O at 2.15–2.29 Å
Si ×1 at 0.5788 0.5137 0.7828; neighbours 4 O at 1.60–1.65 Å
Si ×1 at 0.4210 0.4946 0.2187; neighbours 4 O at 1.59–1.65 Å
Si ×1 at 0.4486 0.9325 0.1831; neighbours 4 O at 1.60–1.68 Å
Si ×1 at 0.5996 0.0995 0.7522; neighbours 4 O at 1.57–1.67 Å
O ×1 at 0.4133 0.7051 0.2334; neighbours 2 Si at 1.65–1.68 Å, 2 Sr at 2.80–2.83 Å
O ×1 at 0.6023 0.3206 0.7395; neighbours 2 Si at 1.61–1.67 Å, 2 Sr at 2.82–2.89 Å
O ×1 at 0.5572 0.5026 0.9966; neighbours 2 Si at 1.63–1.65 Å, 1 V at 2.22 Å
O ×1 at 0.6012 0.0070 0.9617; neighbours 2 Si at 1.60 Å
O ×1 at 0.8754 0.6159 0.6738; neighbours 1 Si at 1.65 Å, 1 V at 2.03 Å, 1 Ca at 2.52 Å, 2 Sr at 2.71–2.81 Å
O ×1 at 0.5967 0.3966 0.3356; neighbours 1 Si at 1.60 Å, 1 V at 2.26 Å, 2 Sr at 2.68 Å
O ×1 at 0.1562 0.9796 0.2691; neighbours 1 Si at 1.61 Å, 1 V at 2.20 Å, 1 Ca at 2.43 Å, 1 Sr at 2.56 Å
O ×1 at 0.3488 0.0475 0.7153; neighbours 1 Si at 1.57 Å, 1 Ca at 2.16 Å, 1 Sr at 2.33 Å
O ×1 at 0.0045 0.3237 0.9953; neighbours 2 V at 1.72–2.15 Å, 1 Sr at 2.70 Å
O ×1 at 0.9873 0.7266 0.9898; neighbours 1 V at 1.66 Å, 1 Sr at 2.40 Å, 1 Ca at 2.96 Å
O ×1 at 0.6105 0.9683 0.3096; neighbours 1 Si at 1.61 Å, 1 V at 2.25 Å, 1 Ca at 2.49 Å, 1 Sr at 2.54 Å
O ×1 at 0.8676 0.0827 0.5975; neighbours 1 Si at 1.61 Å, 1 V at 2.29 Å, 1 Ca at 2.31 Å, 1 Sr at 2.54 Å
O ×1 at 0.3542 0.6079 0.7133; neighbours 1 Si at 1.60 Å, 1 V at 2.04 Å, 1 Ca at 2.45 Å, 2 Sr at 2.79–3.35 Å
O ×1 at 0.1257 0.4104 0.3083; neighbours 1 Si at 1.59 Å, 1 V at 2.18 Å, 2 Sr at 2.55–2.60 Å
Volume 300.6 Å³ per formula unit, formation energy -1611 kcal/mol

### C13H36Si4
Space group P2_13 (No. 198), 212 atoms in the conventional cell
Cell: a = 12.355 Å
Si ×4 at 0.9064 0.9064 0.9064; neighbours 4 C at 1.88–1.91 Å
Si ×12 at 0.9956 0.9403 0.1393; neighbours 4 C at 1.88–1.90 Å
H ×12 at 0.9163 0.0090 0.7308; neighbours 1 C at 1.09 Å
H ×12 at 0.8745 0.8737 0.7143; neighbours 1 C at 1.09 Å
H ×12 at 0.0125 0.9033 0.7323; neighbours 1 C at 1.09 Å
H ×12 at 0.1705 0.8353 0.1401; neighbours 1 C at 1.09 Å
H ×12 at 0.0606 0.7506 0.1065; neighbours 1 C at 1.09 Å
H ×12 at 0.0795 0.7938 0.2413; neighbours 1 C at 1.09 Å
H ×12 at 0.1257 0.0706 0.2257; neighbours 1 C at 1.09 Å
H ×12 at 0.0475 0.9980 0.3208; neighbours 1 C at 1.10 Å
H ×12 at 0.9910 0.1096 0.2531; neighbours 1 C at 1.09 Å
H ×12 at 0.7982 0.9602 0.1846; neighbours 1 C at 1.09 Å
H ×12 at 0.8682 0.8731 0.2731; neighbours 1 C at 1.09 Å
H ×12 at 0.8268 0.8258 0.1454; neighbours 1 C at 1.09 Å
C ×4 at 0.9955 0.9955 0.9955; neighbours 4 Si at 1.90 Å
C ×12 at 0.9311 0.9262 0.7576; neighbours 3 H at 1.09 Å, 1 Si at 1.88 Å
C ×12 at 0.0854 0.8188 0.1566; neighbours 3 H at 1.09 Å, 1 Si at 1.88 Å
C ×12 at 0.0446 0.0403 0.2430; neighbours 3 H at 1.09 Å, 1 Si at 1.88 Å
C ×12 at 0.8587 0.8961 0.1882; neighbours 3 H at 1.09 Å, 1 Si at 1.88 Å
Volume 471.5 Å³ per formula unit, formation energy -277 kcal/mol

### Ca2Sb3O8
Space group P1 (No. 1), 13 atoms in the conventional cell
Cell: a = 5.349 Å, b = 6.251 Å, c = 6.424 Å, α = 67.44 °, β = 67.45 °, γ = 68.75 °
Ca ×1 at 0.3680 0.6803 0.7173; neighbours 7 O at 2.28–2.72 Å
Ca ×1 at 0.6377 0.3083 0.2836; neighbours 7 O at 2.31–2.55 Å
Sb ×1 at 0.4943 0.0021 0.0058; neighbours 6 O at 1.91–2.05 Å
Sb ×1 at 0.9805 0.7556 0.3038; neighbours 4 O at 1.98–2.19 Å
Sb ×1 at 0.0431 0.2366 0.7102; neighbours 5 O at 1.94–2.29 Å
O ×1 at 0.8400 0.4637 0.4336; neighbours 2 Sb at 1.98–2.19 Å, 2 Ca at 2.31–2.72 Å
O ×1 at 0.2045 0.5103 0.5561; neighbours 2 Sb at 1.94–2.16 Å, 2 Ca at 2.28–2.55 Å
O ×1 at 0.8955 0.8211 0.9748; neighbours 2 Sb at 2.00–2.19 Å, 1 Ca at 2.49 Å
O ×1 at 0.1006 0.2101 0.0104; neighbours 2 Sb at 2.00–2.03 Å, 1 Ca at 2.45 Å
O ×1 at 0.6344 0.3007 0.8999; neighbours 2 Sb at 2.03 Å, 2 Ca at 2.39–2.49 Å
O ×1 at 0.4239 0.9837 0.3265; neighbours 1 Sb at 1.91 Å, 2 Ca at 2.48–2.55 Å
O ×1 at 0.5015 0.0320 0.6867; neighbours 2 Sb at 1.97–2.29 Å, 2 Ca at 2.47–2.50 Å
O ×1 at 0.3760 0.6954 0.0911; neighbours 2 Sb at 2.02–2.05 Å, 2 Ca at 2.43–2.46 Å
Volume 177.3 Å³ per formula unit, formation energy -617 kcal/mol

### Pd2CuSn
Space group P4/mmm (No. 123), 8 atoms in the conventional cell
Cell: a = 3.935 Å, c = 7.771 Å
Cu ×2 at 0.0000 0.5000 0.5000; neighbours 4 Pd at 2.66 Å, 4 Cu at 2.78 Å, 4 Sn at 2.78 Å
Sn ×2 at 0.0000 0.0000 0.2466; neighbours 8 Pd at 2.75–2.79 Å, 4 Cu at 2.78 Å
Pd ×2 at 0.5000 0.5000 0.2703; neighbours 4 Cu at 2.66 Å, 4 Sn at 2.79 Å, 4 Pd at 2.88 Å
Pd ×2 at 0.0000 0.5000 0.0000; neighbours 4 Sn at 2.75 Å, 8 Pd at 2.78–2.88 Å
Volume 60.2 Å³ per formula unit, formation energy -40 kcal/mol